Relaxed crystal structures (computed, ±0.05 eV/atom)

### Mg14HfSi
Space group Amm2 (No. 38), 32 atoms in the conventional cell
Cell: a = 10.242 Å, b = 6.072 Å, c = 11.030 Å
Hf ×2 at 0.5000 0.0000 0.6739; neighbours 2 Si at 3.04 Å, 10 Mg at 3.09–3.17 Å
Mg ×2 at 0.0000 0.5000 0.6687; neighbours 12 Mg at 3.04–3.18 Å
Mg ×2 at 0.0000 0.0000 0.6677; neighbours 12 Mg at 3.04–3.16 Å
Mg ×4 at 0.5000 0.7465 0.4222; neighbours 8 Mg at 2.99–3.14 Å, 1 Si at 3.09 Å, 2 Hf at 3.12–3.17 Å
Mg ×4 at 0.0000 0.7519 0.4187; neighbours 12 Mg at 3.01–3.22 Å
Mg ×8 at 0.2554 0.7513 0.5821; neighbours 10 Mg at 3.02–3.20 Å, 1 Si at 3.08 Å, 1 Hf at 3.09 Å
Mg ×4 at 0.2598 0.0000 0.3263; neighbours 1 Si at 3.02 Å, 11 Mg at 3.04–3.22 Å
Mg ×4 at 0.2493 0.5000 0.3299; neighbours 11 Mg at 3.04–3.17 Å, 1 Hf at 3.09 Å
Si ×2 at 0.5000 0.5000 0.6670; neighbours 8 Mg at 3.02–3.09 Å, 2 Hf at 3.04 Å
Volume 343.0 Å³ per formula unit, formation energy 0.038 eV/atom

### Mg14HfSn
Space group Amm2 (No. 38), 32 atoms in the conventional cell
Cell: a = 10.324 Å, b = 6.206 Å, c = 11.088 Å
Hf ×2 at 0.5000 0.0000 0.6697; neighbours 2 Sn at 3.10 Å, 10 Mg at 3.12–3.19 Å
Mg ×2 at 0.0000 0.5000 0.6680; neighbours 12 Mg at 3.10–3.18 Å
Mg ×2 at 0.0000 0.0000 0.6682; neighbours 12 Mg at 3.10–3.18 Å
Mg ×4 at 0.5000 0.7479 0.4185; neighbours 8 Mg at 3.08–3.17 Å, 2 Hf at 3.16–3.19 Å, 2 Sn at 3.16–3.19 Å
Mg ×4 at 0.0000 0.7502 0.4183; neighbours 12 Mg at 3.10–3.18 Å
Mg ×8 at 0.2509 0.7547 0.5823; neighbours 10 Mg at 3.05–3.22 Å, 1 Hf at 3.14 Å, 1 Sn at 3.16 Å
Mg ×4 at 0.2501 0.0000 0.3322; neighbours 11 Mg at 3.10–3.19 Å, 1 Sn at 3.16 Å
Mg ×4 at 0.2509 0.5000 0.3297; neighbours 11 Mg at 3.10–3.22 Å, 1 Hf at 3.12 Å
Sn ×2 at 0.5000 0.5000 0.6676; neighbours 2 Hf at 3.10 Å, 10 Mg at 3.16–3.19 Å
Volume 355.2 Å³ per formula unit, formation energy -0.010 eV/atom